# Crystal structures of NdCo4Ga (computed, machine-learned potential, ±4 kJ/mol)

1) P6/mmm, 87.7 Å³ per formula unit, energy above the lowest 0.0 kJ/mol; a = 8.692 Å, c = 4.023 Å
   Nd (0.667, 0.333, 0.000): 12 Co at 2.95–3.26 Å, 6 Ga at 3.22 Å, 8 Nd at 4.02–5.02 Å
   Nd (0.000, 0.000, 0.000): 18 Co at 2.79–3.17 Å, 8 Nd at 4.02–5.02 Å
   Ga (0.000, 0.500, 0.500): 8 Co at 2.54 Å, 4 Nd at 3.22 Å
   Co (0.325, 0.163, 0.500): 6 Co at 2.45 Å, 2 Ga at 2.54 Å, 4 Nd at 3.17–3.26 Å
   Co (0.000, 0.679, 0.000): 7 Co at 2.45–3.10 Å, 2 Ga at 2.54 Å, 3 Nd at 2.79–2.95 Å

2) P-6m2, 88.2 Å³ per formula unit, energy above the lowest 13.9 kJ/mol; a = 5.109 Å, c = 3.900 Å
   Nd (0.667, 0.333, 0.000): 15 Co at 2.95–3.21 Å, 3 Ga at 2.95 Å, 2 Nd at 3.90 Å
   Ga (0.000, 0.000, 0.000): 9 Co at 2.46–2.95 Å, 3 Nd at 2.95 Å
   Co (0.333, 0.667, 0.000): 6 Co at 2.43 Å, 3 Ga at 2.95 Å, 3 Nd at 2.95 Å
   Co (0.170, 0.340, 0.500): 6 Co at 2.43–2.61 Å, 2 Ga at 2.46 Å, 4 Nd at 3.21 Å